Lowest-energy products of mixtures of solids, 0 K (calculated, from a machine-learned potential)

4 PF5 + 5 Zr ⟶ 4 P + 5 ZrF4
Formation energies (kJ/mol): PF5 -1622.0; Zr 0.0; P 0.0; ZrF4 -1918.8.
ΔE = 4×(0.0) + 5×(-1918.8) − 4×(-1622.0) − 5×(0.0) ≈ -3106 ± 60 kJ/mol

3 SnF2 + 2 Tl ⟶ Sn + 2 TlSnF3
Formation energies (kJ/mol): SnF2 -682.3; Tl 0.0; Sn 0.0; TlSnF3 -1029.1.
ΔE = 1×(0.0) + 2×(-1029.1) − 3×(-682.3) − 2×(0.0) ≈ -11 ± 20 kJ/mol